Relaxed crystal structures (calculated, machine-learned potential, ±0.7 kcal/mol per atom)

### Li2VF5
Space group P2_1/c (No. 14), 64 atoms in the conventional cell
Cell: a = 4.982 Å, b = 7.157 Å, c = 18.881 Å, β = 91.79 °
Li ×4 at 0.5133 0.9838 0.1646; neighbours 6 F at 1.94–2.36 Å
Li ×4 at 0.0262 0.2144 0.5890; neighbours 6 F at 1.91–2.26 Å
Li ×4 at 0.9272 0.3062 0.2408; neighbours 4 F at 1.80–2.10 Å
Li ×4 at 0.5209 0.1669 0.0277; neighbours 5 F at 1.85–2.31 Å
V ×4 at 0.4908 0.9673 0.3527; neighbours 6 F at 1.89–1.99 Å
V ×4 at 0.9968 0.1890 0.9087; neighbours 6 F at 1.89–2.02 Å
F ×4 at 0.1441 0.1393 0.8191; neighbours 2 Li at 1.85–1.94 Å, 1 V at 1.90 Å
F ×4 at 0.1924 0.0411 0.0972; neighbours 1 V at 1.90 Å, 3 Li at 1.94–2.31 Å
F ×4 at 0.6733 0.9203 0.0509; neighbours 3 Li at 1.85–2.36 Å, 1 V at 1.95 Å
F ×4 at 0.3613 0.1097 0.5585; neighbours 2 Li at 1.89–1.93 Å, 1 V at 1.89 Å
F ×4 at 0.6993 0.2746 0.6505; neighbours 1 V at 1.97 Å, 3 Li at 1.98–2.10 Å
F ×4 at 0.1890 0.1369 0.6809; neighbours 2 Li at 1.80–1.97 Å, 1 V at 1.89 Å
F ×4 at 0.3499 0.9950 0.2576; neighbours 1 V at 1.92 Å, 2 Li at 1.93–1.96 Å
F ×4 at 0.1762 0.0660 0.3996; neighbours 2 V at 1.96–1.98 Å, 1 Li at 2.26 Å
F ×4 at 0.6729 0.2145 0.3535; neighbours 2 V at 1.99–2.02 Å, 1 Li at 2.16 Å
F ×4 at 0.8590 0.2491 0.4976; neighbours 1 V at 1.89 Å, 2 Li at 1.89–1.91 Å
Volume 84.1 Å³ per formula unit, formation energy -586 kcal/mol

### LiV2F9
Space group P-1 (No. 2), 24 atoms in the conventional cell
Cell: a = 5.614 Å, b = 7.174 Å, c = 8.827 Å, α = 68.03 °, β = 79.77 °, γ = 67.52 °
Li ×2 at 0.2151 0.7935 0.0722; neighbours 5 F at 1.87–2.12 Å
V ×2 at 0.6591 0.3149 0.2910; neighbours 6 F at 1.71–1.96 Å
V ×2 at 0.3448 0.1848 0.7011; neighbours 6 F at 1.71–1.92 Å
F ×2 at 0.5975 0.1029 0.8337; neighbours 1 V at 1.78 Å, 1 Li at 1.93 Å
F ×2 at 0.2719 0.6503 0.9233; neighbours 1 V at 1.80 Å, 1 Li at 1.87 Å
F ×2 at 0.2218 0.4567 0.7312; neighbours 2 V at 1.91–1.93 Å
F ×2 at 0.5731 0.2769 0.5232; neighbours 2 V at 1.92–1.96 Å
F ×2 at 0.3449 0.5105 0.2530; neighbours 1 V at 1.78 Å, 1 Li at 2.01 Å
F ×2 at 0.0407 0.8675 0.6536; neighbours 1 V at 1.71 Å
F ×2 at 0.8837 0.7264 0.4382; neighbours 1 V at 1.71 Å
F ×2 at 0.5245 0.0939 0.3195; neighbours 2 V at 1.92 Å
F ×2 at 0.1367 0.0891 0.8756; neighbours 1 V at 1.84 Å, 2 Li at 1.88–2.12 Å
Volume 152.2 Å³ per formula unit, formation energy -817 kcal/mol

### LiVF5
Space group Pnna (No. 52), 28 atoms in the conventional cell
Cell: a = 8.681 Å, b = 6.241 Å, c = 5.942 Å
Li ×4 at 0.6138 0.7500 0.2500; neighbours 6 F at 1.91–2.17 Å
V ×4 at 0.7500 0.0000 0.8291; neighbours 7 F at 1.78–2.03 Å
F ×4 at 0.7500 0.0000 0.1291; neighbours 1 V at 1.78 Å, 2 Li at 2.09 Å
F ×8 at 0.7760 0.1917 0.5713; neighbours 2 V at 1.96–2.03 Å, 1 Li at 2.17 Å
F ×8 at 0.5457 0.4580 0.7083; neighbours 1 V at 1.81 Å, 1 Li at 1.91 Å
Volume 80.5 Å³ per formula unit, formation energy -473 kcal/mol

### Li2VF6
Space group P2_1/c (No. 14), 36 atoms in the conventional cell
Cell: a = 4.890 Å, b = 4.978 Å, c = 14.916 Å, β = 102.14 °
Li ×4 at 0.7312 0.9714 0.7583; neighbours 7 F at 1.94–2.29 Å
Li ×4 at 0.8054 0.4444 0.9139; neighbours 5 F at 1.95–2.13 Å
V ×4 at 0.6879 0.4183 0.6019; neighbours 7 F at 1.80–2.02 Å
F ×4 at 0.5547 0.7062 0.8402; neighbours 1 V at 1.92 Å, 3 Li at 1.96–2.15 Å
F ×4 at 0.4702 0.2010 0.8439; neighbours 1 V at 1.87 Å, 3 Li at 2.12–2.29 Å
F ×4 at 0.6570 0.8601 0.9864; neighbours 2 V at 1.93–2.02 Å
F ×4 at 0.8306 0.1401 0.5430; neighbours 1 V at 1.85 Å, 2 Li at 1.95–2.01 Å
F ×4 at 0.0017 0.6173 0.6164; neighbours 1 V at 1.80 Å, 2 Li at 1.98–2.17 Å
F ×4 at 0.9176 0.2753 0.7110; neighbours 1 V at 1.91 Å, 2 Li at 1.94–1.97 Å
Volume 88.7 Å³ per formula unit, formation energy -625 kcal/mol

### LiVF3
Space group Pnma (No. 62), 20 atoms in the conventional cell
Cell: a = 5.298 Å, b = 7.636 Å, c = 5.226 Å
Li ×4 at 0.0197 0.7500 0.5162; neighbours 4 F at 1.89–2.09 Å
V ×4 at 0.0000 0.5000 0.0000; neighbours 6 F at 2.05–2.11 Å
F ×4 at 0.1041 0.2500 0.1362; neighbours 2 Li at 1.93–2.09 Å, 2 V at 2.11 Å
F ×8 at 0.1631 0.0751 0.6597; neighbours 1 Li at 1.89 Å, 2 V at 2.05 Å
Volume 52.9 Å³ per formula unit, formation energy -347 kcal/mol

### Li3VF5
Space group C2 (No. 5), 54 atoms in the conventional cell
Cell: a = 8.279 Å, b = 4.838 Å, c = 13.392 Å, β = 90.01 °
Li ×4 at 0.3191 0.3233 0.5831; neighbours 5 F at 1.87–2.20 Å
Li ×4 at 0.8482 0.8468 0.3333; neighbours 4 F at 1.87–1.92 Å
Li ×4 at 0.1788 0.8225 0.9170; neighbours 5 F at 1.88–2.26 Å
Li ×2 at 0.0000 0.3084 0.0000; neighbours 4 F at 1.88–1.92 Å
Li ×4 at 0.0014 0.3592 0.2483; neighbours 5 F at 1.89–2.21 Å
V ×4 at 0.6465 0.3552 0.1673; neighbours 6 F at 2.00–2.57 Å
V ×2 at 0.0000 0.2536 0.5000; neighbours 5 F at 1.99–2.12 Å
F ×4 at 0.2860 0.7085 0.7670; neighbours 3 Li at 1.87–2.26 Å, 1 V at 2.00 Å
F ×4 at 0.3277 0.5591 0.9665; neighbours 3 Li at 1.89–1.94 Å, 1 V at 2.06 Å
F ×4 at 0.9424 0.7091 0.6988; neighbours 3 Li at 1.89–1.94 Å, 1 V at 2.06 Å
F ×2 at 0.0000 0.8160 0.5000; neighbours 2 Li at 1.87 Å, 1 V at 2.12 Å
F ×4 at 0.3787 0.6219 0.1658; neighbours 2 Li at 1.88 Å, 2 V at 2.23–2.57 Å
F ×4 at 0.0045 0.5737 0.1024; neighbours 3 Li at 1.88–2.21 Å, 1 V at 2.00 Å
F ×4 at 0.8861 0.2288 0.3641; neighbours 3 Li at 1.90–1.93 Å, 1 V at 2.05 Å
F ×4 at 0.2837 0.7149 0.5631; neighbours 3 Li at 1.88–2.20 Å, 1 V at 1.99 Å
Volume 89.4 Å³ per formula unit, formation energy -624 kcal/mol